# Crystal structures (calculated, machine-learned potential, ±1.2 kcal/mol per atom)

Na3Li3Mn2C2P2O14
Space group P1 (No. 1), 52 atoms in the conventional cell
Cell: a = 6.672 Å, b = 8.701 Å, c = 10.022 Å, α = 90.83 °, β = 90.59 °, γ = 97.57 °
Na ×1 at 0.1706 0.9100 0.8494
Na ×1 at 0.5306 0.7592 0.6304
Na ×1 at 0.0296 0.7598 0.1351
Na ×1 at 0.5237 0.7853 0.1164
Na ×1 at 0.4731 0.2269 0.8872
Na ×1 at 0.4659 0.2325 0.3586
Li ×1 at 0.2249 0.8972 0.4021
Li ×1 at 0.0671 0.6927 0.6013
Li ×1 at 0.9177 0.2983 0.8924
Li ×1 at 0.9216 0.2961 0.3925
Li ×1 at 0.8198 0.0878 0.6405
Li ×1 at 0.8671 0.1011 0.1451
Mn ×1 at 0.7601 0.6353 0.8869
Mn ×1 at 0.7599 0.6472 0.3925
Mn ×1 at 0.2245 0.3453 0.6024
Mn ×1 at 0.2149 0.3713 0.1092
P ×1 at 0.2457 0.5721 0.8499
P ×1 at 0.2510 0.5835 0.3540
P ×1 at 0.7368 0.4110 0.6421
P ×1 at 0.7258 0.4202 0.1468
C ×1 at 0.7892 0.9669 0.8772
C ×1 at 0.7726 0.9687 0.3731
C ×1 at 0.2250 0.0373 0.6106
C ×1 at 0.2728 0.0341 0.1390
O ×1 at 0.2463 0.8935 0.6239
O ×1 at 0.3104 0.9360 0.2271
O ×1 at 0.8203 0.9394 0.0002
O ×1 at 0.7598 0.9352 0.4971
O ×1 at 0.7928 0.8570 0.7889
O ×1 at 0.7946 0.8601 0.2865
O ×1 at 0.0803 0.6621 0.9045
O ×1 at 0.4502 0.6592 0.8929
O ×1 at 0.0884 0.6812 0.4049
O ×1 at 0.4519 0.6592 0.4129
O ×1 at 0.2338 0.5652 0.6956
O ×1 at 0.7879 0.5807 0.5974
O ×1 at 0.2519 0.5872 0.2006
O ×1 at 0.7495 0.5862 0.0939
O ×1 at 0.2124 0.4029 0.8991
O ×1 at 0.7375 0.4149 0.7964
O ×1 at 0.2016 0.4128 0.3955
O ×1 at 0.7550 0.4301 0.2999
O ×1 at 0.5334 0.3369 0.5873
O ×1 at 0.8967 0.3100 0.5930
O ×1 at 0.5183 0.3326 0.1129
O ×1 at 0.8864 0.3276 0.0863
O ×1 at 0.2044 0.1239 0.7139
O ×1 at 0.1635 0.1411 0.1728
O ×1 at 0.2191 0.0956 0.4946
O ×1 at 0.3354 0.0219 0.0207
O ×1 at 0.7633 0.1017 0.8358
O ×1 at 0.7651 0.1061 0.3311
Volume 288.3 Å³ per formula unit, formation energy -1387 kcal/mol

CuTeO4
Space group Cmmm (No. 65), 12 atoms in the conventional cell
Cell: a = 6.232 Å, b = 7.472 Å, c = 2.980 Å
Cu ×2 at 0.0000 0.0000 0.5000
Te ×2 at 0.0000 0.5000 0.0000
O ×4 at 0.0000 0.6703 0.5000
O ×4 at 0.3009 0.5000 0.0000
Volume 69.4 Å³ per formula unit, formation energy -140 kcal/mol

Y2IrPt
Space group P4/mmm (No. 123), 4 atoms in the conventional cell
Cell: a = 4.886 Å, c = 3.372 Å
Y ×2 at 0.0000 0.5000 0.5000
Ir ×1 at 0.5000 0.5000 0.0000
Pt ×1 at 0.0000 0.0000 0.0000
Volume 80.5 Å³ per formula unit, formation energy -89 kcal/mol
Same arrangement of atoms: Hf2ReAg, TaNb2Mo, Nb2CrRe, Pd2AgSb

Mg2AuGa
Space group Amm2 (No. 38), 8 atoms in the conventional cell
Cell: a = 3.078 Å, b = 7.089 Å, c = 6.504 Å
Mg ×4 at 0.0000 0.2159 0.6244
Ga ×2 at 0.5000 0.0000 0.9180
Au ×2 at 0.5000 0.0000 0.3343
Volume 71.0 Å³ per formula unit, formation energy -31 kcal/mol

LiCaAl3N4
Space group I4_1/a (No. 88), 144 atoms in the conventional cell, origin choice 2
Cell: a = 11.128 Å, c = 12.801 Å
Li ×16 at 0.4843 0.6041 0.8159
Ca ×16 at 0.7547 0.0165 0.4354
Al ×16 at 0.8300 0.7829 0.5587
Al ×16 at 0.8401 0.7709 0.8092
Al ×16 at 0.3355 0.2721 0.8162
N ×16 at 0.8296 0.1891 0.3184
N ×16 at 0.4342 0.4071 0.8092
N ×16 at 0.9158 0.9254 0.5497
N ×16 at 0.4212 0.4135 0.3218
Volume 99.1 Å³ per formula unit, formation energy -284 kcal/mol

Ba2YCl7
Space group P2_1/c (No. 14), 40 atoms in the conventional cell
Cell: a = 7.046 Å, b = 14.141 Å, c = 12.167 Å, β = 96.20 °
Ba ×4 at 0.8390 0.5643 0.3296
Ba ×4 at 0.6768 0.8722 0.2754
Y ×4 at 0.6794 0.1978 0.4747
Cl ×4 at 0.3280 0.1909 0.3728
Cl ×4 at 0.7265 0.3499 0.3595
Cl ×4 at 0.2039 0.4660 0.4253
Cl ×4 at 0.3494 0.9491 0.3938
Cl ×4 at 0.8370 0.0772 0.3441
Cl ×4 at 0.4914 0.7007 0.3825
Cl ×4 at 0.9996 0.7609 0.4021
Volume 301.3 Å³ per formula unit, formation energy -644 kcal/mol

Dy4FeSe7
Space group Cm (No. 8), 24 atoms in the conventional cell
Cell: a = 12.919 Å, b = 3.946 Å, c = 11.860 Å, β = 105.61 °
Dy ×2 at 0.3120 0.0000 0.2168
Dy ×2 at 0.1967 0.5000 0.8045
Dy ×2 at 0.0048 0.0000 0.0066
Dy ×2 at 0.3842 0.5000 0.5634
Fe ×2 at 0.1128 0.0000 0.4255
Se ×2 at 0.2508 0.0000 0.6367
Se ×2 at 0.2254 0.5000 0.3525
Se ×2 at 0.1675 0.5000 0.0534
Se ×2 at 0.3429 0.0000 0.9488
Se ×2 at 0.4707 0.5000 0.2264
Se ×2 at 0.0363 0.0000 0.7829
Se ×2 at 0.4960 0.0000 0.4825
Volume 291.1 Å³ per formula unit, formation energy -507 kcal/mol

CaNi2S4
Space group Imma (No. 74), 28 atoms in the conventional cell
Cell: a = 7.043 Å, b = 7.439 Å, c = 10.087 Å
Ca ×4 at 0.5000 0.0000 0.5000
Ni ×4 at 0.7500 0.2500 0.7500
Ni ×4 at 0.5000 0.5000 0.0000
S ×8 at 0.5000 0.9540 0.2343
S ×8 at 0.2756 0.7500 0.0178
Volume 132.1 Å³ per formula unit, formation energy -129 kcal/mol